## Mixtures of solids and their lowest-energy products at 0 K (calculated, from a machine-learned potential)

3 P2S5 + 2 HfS2 → P2S7 + 2 HfP2S6
Formation energies (kcal/mol): P2S5 -32.3; HfS2 -123.1; P2S7 -36.4; HfP2S6 -159.8.
ΔE = 1×(-36.4) + 2×(-159.8) − 3×(-32.3) − 2×(-123.1) ≈ -13 ± 14 kcal/mol

10 GeSe + 2 RuSe2 → Ru2Ge3 + 7 GeSe2
Formation energies (kcal/mol): GeSe -11.2; RuSe2 -38.8; Ru2Ge3 -43.2; GeSe2 -22.4.
ΔE = 1×(-43.2) + 7×(-22.4) − 10×(-11.2) − 2×(-38.8) ≈ -10 ± 18 kcal/mol

PbTe + PdTe2: no products of lower energy found

AcBr3 + Cr: no products of lower energy found

WBr6 + 2 Pr → W + 2 PrBr3
Formation energies (kcal/mol): WBr6 -71.0; Pr 0.0; W 0.0; PrBr3 -202.6.
ΔE = 1×(0.0) + 2×(-202.6) − 1×(-71.0) − 2×(0.0) ≈ -334 ± 4 kcal/mol

BaCl2 + PmCl3: no products of lower energy found

PCl5 + WCl4 → PCl3 + WCl6
Formation energies (kcal/mol): PCl5 -104.5; WCl4 -111.6; PCl3 -76.3; WCl6 -146.5.
ΔE = 1×(-76.3) + 1×(-146.5) − 1×(-104.5) − 1×(-111.6) ≈ -7 ± 1.8 kcal/mol

Cr2S3 + Ru: no products of lower energy found

## Crystal structures of P2S3 (±7 meV/atom)

A) P2_1/c, 114.2 Å³ per formula unit, energy above the lowest 0 meV/atom
   P: 2 to 4 S at 1.93–2.14 Å, 0 to 1 P at 2.30 Å
   S: 1 to 2 P at 1.93–2.14 Å
B) P2_1/c, 110.1 Å³ per formula unit, energy above the lowest 13 meV/atom
   P: 3 S at 2.12–2.15 Å
   S: 2 P at 2.12–2.15 Å
C) P2_1/m, 116.3 Å³ per formula unit, energy above the lowest 15 meV/atom
   P: 1 to 3 S at 1.93–2.15 Å, 0 to 2 P at 2.25 Å
   S: 1 to 2 P at 1.93–2.15 Å